# Crystal structure (computed, ±0.03 eV/atom)

### As2O5
Space group P4_12_12 (No. 92), 28 atoms in the conventional cell
Cell: a = 8.539 Å, c = 4.603 Å
As ×4 at 0.5980 0.5980 0.5000; neighbours 6 O at 1.78–1.84 Å
As ×4 at 0.2159 0.2159 0.5000; neighbours 4 O at 1.67–1.69 Å
O ×8 at 0.9758 0.7553 0.0761; neighbours 2 As at 1.69–1.82 Å
O ×8 at 0.2363 0.3445 0.2304; neighbours 2 As at 1.67–1.84 Å
O ×4 at 0.5554 0.4446 0.7500; neighbours 2 As at 1.78 Å
Volume 83.9 Å³ per formula unit, formation energy −1.351 eV/atom